Relaxed crystal structure (calculated, ±0.7 kcal/mol per atom)

Mg2Ni9O13
Space group P1 (No. 1), 24 atoms in the conventional cell
Cell: a = 2.885 Å, b = 4.967 Å, c = 15.835 Å, α = 82.36 °, β = 85.46 °, γ = 74.05 °
Mg ×1; neighbours 7 O at 2.02–2.54 Å
Mg ×1; neighbours 7 O at 2.03–2.55 Å
Ni ×1; neighbours 6 O at 2.02–2.08 Å
Ni ×1; neighbours 6 O at 1.85–2.11 Å
Ni ×1; neighbours 6 O at 1.85–2.08 Å
Ni ×1; neighbours 6 O at 1.95–2.16 Å
Ni ×1; neighbours 6 O at 1.95–2.16 Å
Ni ×1; neighbours 6 O at 1.95–2.19 Å
Ni ×1; neighbours 6 O at 1.95–2.19 Å
Ni ×1; neighbours 6 O at 1.84–2.12 Å
Ni ×1; neighbours 6 O at 1.84–2.12 Å
O ×1; neighbours 6 Ni at 1.98–2.19 Å
O ×1; neighbours 2 Ni at 1.84–1.95 Å, 2 Mg at 2.02 Å
O ×1; neighbours 2 Ni at 1.84–1.95 Å, 2 Mg at 2.03 Å
O ×1; neighbours 5 Ni at 1.92–2.13 Å
O ×1; neighbours 5 Ni at 1.92–2.16 Å
O ×1; neighbours 3 Ni at 1.85–2.02 Å, 2 Mg at 2.14–2.30 Å
O ×1; neighbours 3 Ni at 1.85–2.03 Å, 2 Mg at 2.16–2.26 Å
O ×1; neighbours 3 Ni at 1.90–2.04 Å, 2 Mg at 2.15–2.26 Å
O ×1; neighbours 3 Ni at 1.90–2.04 Å, 2 Mg at 2.15–2.26 Å
O ×1; neighbours 5 Ni at 1.95–2.12 Å, 1 Mg at 2.54 Å
O ×1; neighbours 5 Ni at 1.96–2.12 Å, 1 Mg at 2.55 Å
O ×1; neighbours 6 Ni at 2.04–2.16 Å
O ×1; neighbours 6 Ni at 2.04–2.16 Å
Volume 216.0 Å³ per formula unit, formation energy -779 kcal/mol